## Crystal structure (computed, machine-learned potential, ±5 kJ/mol per atom)

Mg5Rh2
Space group P6_3/mmc (No. 194), 28 atoms in the conventional cell
Cell: a = 8.547 Å, c = 7.943 Å
Mg ×2; neighbours 6 Rh at 2.68 Å, 6 Mg at 2.87 Å
Mg ×6; neighbours 3 Rh at 2.73–3.07 Å, 10 Mg at 3.09–3.23 Å
Mg ×12; neighbours 4 Rh at 2.57–2.88 Å, 8 Mg at 2.87–3.20 Å
Rh ×2; neighbours 9 Mg at 2.57–3.07 Å
Rh ×6; neighbours 10 Mg at 2.68–2.88 Å, 2 Rh at 3.12 Å
Volume 125.6 Å³ per formula unit, formation energy -221 kJ/mol
Same arrangement of atoms: Mg5Pd2

* * *

## Crystal structures (±1.2 kcal/mol per atom)

MoSi
Space group P-6m2 (No. 187), 2 atoms in the conventional cell
Cell: a = 3.114 Å, c = 3.484 Å
Si ×1 at 0.3333 0.6667 0.0000; neighbours 6 Mo at 2.50 Å
Mo ×1 at 0.6667 0.3333 0.5000; neighbours 6 Si at 2.50 Å, 8 Mo at 3.11–3.48 Å
Volume 29.3 Å³ per formula unit, formation energy -12 kcal/mol

BaSrCeTiO6
Space group F-43m (No. 216), 40 atoms in the conventional cell
Cell: a = 8.313 Å
Ba ×4 at 0.5000 0.0000 0.0000; neighbours 12 O at 2.94 Å
Sr ×4 at 0.0000 0.0000 0.0000; neighbours 12 O at 2.94 Å
Ce ×4 at 0.7500 0.2500 0.2500; neighbours 6 O at 2.20 Å
Ti ×4 at 0.7500 0.2500 0.7500; neighbours 6 O at 1.96 Å
O ×24 at 0.5146 0.2500 0.7500; neighbours 1 Ti at 1.96 Å, 1 Ce at 2.20 Å, 2 Sr at 2.94 Å, 2 Ba at 2.94 Å
Volume 143.6 Å³ per formula unit, formation energy -790 kcal/mol

TaTeCl9
Space group C2/c (No. 15), 88 atoms in the conventional cell
Cell: a = 21.422 Å, b = 6.167 Å, c = 19.032 Å, β = 105.42 °
Ta ×8 at 0.3509 0.2128 0.6236; neighbours 6 Cl at 2.27–2.46 Å
Te ×8 at 0.4206 0.3057 0.8433; neighbours 4 Cl at 2.29–2.86 Å
Cl ×8 at 0.1779 0.0297 0.1710; neighbours 1 Te at 2.29 Å
Cl ×8 at 0.0234 0.0916 0.5907; neighbours 1 Te at 2.31 Å
Cl ×8 at 0.4140 0.5077 0.2023; neighbours 1 Ta at 2.44 Å
Cl ×8 at 0.2594 0.6038 0.1285; neighbours 1 Ta at 2.29 Å
Cl ×8 at 0.1381 0.8915 0.9770; neighbours 1 Ta at 2.28 Å
Cl ×8 at 0.0461 0.5383 0.8618; neighbours 1 Ta at 2.40 Å
Cl ×8 at 0.4113 0.1057 0.9431; neighbours 1 Te at 2.32 Å
Cl ×8 at 0.2992 0.0778 0.0605; neighbours 1 Ta at 2.27 Å
Cl ×8 at 0.3476 0.9840 0.2352; neighbours 1 Ta at 2.46 Å, 1 Te at 2.86 Å
Volume 303.0 Å³ per formula unit, formation energy -288 kcal/mol

Mn6O5F7
Space group P1 (No. 1), 36 atoms in the conventional cell
Cell: a = 5.061 Å, b = 5.599 Å, c = 14.285 Å, α = 90.63 °, β = 96.13 °, γ = 90.97 °
Mn ×1 at 0.9663 0.8781 0.0065; neighbours 3 O at 1.90–2.11 Å, 3 F at 1.92–2.12 Å
Mn ×1 at 0.5123 0.1505 0.1648; neighbours 2 O at 1.87–1.89 Å, 4 F at 1.93–2.14 Å
Mn ×1 at 0.0587 0.8932 0.3266; neighbours 2 O at 1.88–1.90 Å, 4 F at 1.93–2.12 Å
Mn ×1 at 0.4425 0.8810 0.5031; neighbours 2 O at 1.83–2.02 Å, 4 F at 1.95–2.13 Å
Mn ×1 at 0.0002 0.0819 0.6684; neighbours 5 F at 2.04–2.31 Å, 1 O at 2.04 Å
Mn ×1 at 0.5202 0.8929 0.8367; neighbours 3 O at 1.86–2.26 Å, 3 F at 1.94–2.07 Å
Mn ×1 at 0.0121 0.4412 0.1649; neighbours 4 O at 1.89–1.99 Å, 2 F at 2.18–2.23 Å
Mn ×1 at 0.4664 0.5760 0.0065; neighbours 4 O at 1.91–2.03 Å, 2 F at 2.04–2.26 Å
Mn ×1 at 0.4714 0.4385 0.6631; neighbours 3 O at 1.76–2.10 Å, 3 F at 2.05–2.29 Å
Mn ×1 at 0.9441 0.5294 0.5049; neighbours 3 O at 1.95–2.44 Å, 3 F at 1.97–2.36 Å
Mn ×1 at 0.5498 0.5961 0.3204; neighbours 3 O at 1.90–1.98 Å, 3 F at 1.99–2.20 Å
Mn ×1 at 0.0527 0.5864 0.8395; neighbours 3 O at 1.89–2.03 Å, 3 F at 1.96–2.24 Å
O ×1 at 0.2735 0.8061 0.9218; neighbours 4 Mn at 1.89–2.11 Å
O ×1 at 0.1633 0.6386 0.0749; neighbours 3 Mn at 1.90–1.94 Å
O ×1 at 0.8587 0.6500 0.2585; neighbours 3 Mn at 1.88–1.99 Å
O ×1 at 0.6040 0.6422 0.5726; neighbours 3 Mn at 1.83–2.16 Å
O ×1 at 0.7734 0.6426 0.9293; neighbours 4 Mn at 1.90–2.26 Å
O ×1 at 0.3210 0.6651 0.7622; neighbours 3 Mn at 1.86–2.10 Å
O ×1 at 0.2634 0.6665 0.3998; neighbours 4 Mn at 1.90–2.44 Å
O ×1 at 0.1645 0.3555 0.6001; neighbours 3 Mn at 1.76–2.04 Å
O ×1 at 0.3504 0.3909 0.2313; neighbours 3 Mn at 1.89 Å
O ×1 at 0.6710 0.3843 0.0958; neighbours 3 Mn at 1.87–1.92 Å
F ×1 at 0.3844 0.9117 0.2459; neighbours 3 Mn at 1.93–2.20 Å
F ×1 at 0.6430 0.8991 0.0888; neighbours 3 Mn at 1.94–2.26 Å
F ×1 at 0.1111 0.8494 0.5697; neighbours 3 Mn at 2.02–2.13 Å
F ×1 at 0.7437 0.8355 0.4113; neighbours 4 Mn at 2.02–2.36 Å
F ×1 at 0.8238 0.8769 0.7634; neighbours 3 Mn at 1.95–2.24 Å
F ×1 at 0.2593 0.3378 0.9161; neighbours 2 Mn at 2.02–2.04 Å
F ×1 at 0.7249 0.3513 0.4042; neighbours 2 Mn at 1.97–1.99 Å
F ×1 at 0.8276 0.4002 0.7440; neighbours 3 Mn at 1.96–2.31 Å
F ×1 at 0.2481 0.1062 0.4191; neighbours 2 Mn at 1.93–1.95 Å
F ×1 at 0.1389 0.1283 0.0842; neighbours 3 Mn at 1.92–2.23 Å
F ×1 at 0.3766 0.1602 0.7471; neighbours 3 Mn at 2.06–2.14 Å
F ×1 at 0.6355 0.1247 0.5845; neighbours 3 Mn at 1.96–2.29 Å
F ×1 at 0.7520 0.0919 0.9238; neighbours 2 Mn at 1.94 Å
F ×1 at 0.8909 0.1398 0.2464; neighbours 3 Mn at 1.95–2.18 Å
Volume 201.2 Å³ per formula unit, formation energy -989 kcal/mol

CeRhSi3
Space group I4mm (No. 107), 10 atoms in the conventional cell
Cell: a = 4.220 Å, c = 9.745 Å
Ce ×2 at 0.5000 0.5000 0.4968; neighbours 12 Si at 3.10–3.32 Å, 5 Rh at 3.34–3.37 Å, 4 Ce at 4.22 Å
Si ×2 at 0.5000 0.5000 0.0836; neighbours 1 Rh at 2.35 Å, 4 Si at 2.57 Å, 4 Ce at 3.10 Å
Si ×4 at 0.0000 0.5000 0.2342; neighbours 2 Rh at 2.36 Å, 2 Si at 2.57 Å, 4 Ce at 3.13–3.32 Å
Rh ×2 at 0.0000 0.0000 0.3423; neighbours 5 Si at 2.35 Å, 5 Ce at 3.34–3.37 Å
Volume 86.8 Å³ per formula unit, formation energy -99 kcal/mol

KNa2PdF6
Space group I4/mmm (No. 139), 20 atoms in the conventional cell
Cell: a = 6.107 Å, c = 9.127 Å
K ×2 at 0.0000 0.0000 0.5000; neighbours 6 F at 2.39–2.43 Å
Na ×4 at 0.5000 0.0000 0.7500
Pd ×2 at 0.5000 0.5000 0.5000; neighbours 6 F at 1.92–2.14 Å
F ×4 at 0.5000 0.5000 0.7339; neighbours 1 Pd at 2.14 Å, 1 K at 2.43 Å
F ×8 at 0.2772 0.2772 0.5000; neighbours 1 Pd at 1.92 Å, 1 K at 2.39 Å
Volume 170.2 Å³ per formula unit, formation energy -495 kcal/mol

Ni16Zn53
Space group Cmce (No. 64), 276 atoms in the conventional cell
Cell: a = 12.453 Å, b = 8.830 Å, c = 33.106 Å
Zn ×16 at 0.6751 0.5888 0.2226; neighbours 10 Zn at 2.57–2.89 Å, 2 Ni at 2.63–2.71 Å
Zn ×16 at 0.3225 0.5963 0.6013; neighbours 8 Zn at 2.52–2.85 Å, 3 Ni at 2.53–2.73 Å
Zn ×8 at 0.0000 0.5345 0.0767; neighbours 4 Ni at 2.53–2.62 Å, 8 Zn at 2.56–2.95 Å
Zn ×8 at 0.0000 0.9748 0.1130; neighbours 8 Zn at 2.54–2.78 Å, 4 Ni at 2.55–2.65 Å
Zn ×16 at 0.6794 0.6106 0.7083; neighbours 2 Ni at 2.53–2.55 Å, 9 Zn at 2.57–2.92 Å
Zn ×8 at 0.0000 0.9515 0.3460; neighbours 3 Ni at 2.50–2.74 Å, 10 Zn at 2.60–2.92 Å
Zn ×8 at 0.0000 0.9634 0.7291; neighbours 3 Ni at 2.51–3.00 Å, 8 Zn at 2.60–2.74 Å
Zn ×16 at 0.1860 0.3805 0.4762; neighbours 4 Ni at 2.52–2.64 Å, 6 Zn at 2.57–2.79 Å
Zn ×16 at 0.1181 0.2808 0.2802; neighbours 3 Ni at 2.54–2.62 Å, 8 Zn at 2.55–2.94 Å
Zn ×16 at 0.8883 0.2993 0.6536; neighbours 3 Ni at 2.51–2.63 Å, 9 Zn at 2.57–2.78 Å
Zn ×16 at 0.6781 0.4048 0.9144; neighbours 3 Ni at 2.50–2.77 Å, 10 Zn at 2.52–3.04 Å
Zn ×4 at 0.5000 0.5000 0.5000; neighbours 6 Zn at 2.53–2.56 Å, 6 Ni at 2.57 Å
Zn ×16 at 0.8149 0.6266 0.1579; neighbours 3 Ni at 2.50–2.57 Å, 8 Zn at 2.58–2.95 Å
Zn ×16 at 0.8738 0.7593 0.0920; neighbours 4 Ni at 2.53–2.64 Å, 7 Zn at 2.56–3.04 Å
Zn ×8 at 0.0000 0.4489 0.5356; neighbours 3 Ni at 2.51–2.72 Å, 8 Zn at 2.53–2.79 Å
Zn ×16 at 0.8830 0.2016 0.5316; neighbours 4 Ni at 2.51–2.63 Å, 8 Zn at 2.53–2.95 Å
Zn ×8 at 0.0000 0.4881 0.3104; neighbours 4 Ni at 2.51–2.57 Å, 8 Zn at 2.54–2.73 Å
Ni ×8 at 0.0000 0.7451 0.7819; neighbours 12 Zn at 2.51–2.74 Å
Ni ×8 at 0.0000 0.7344 0.1556; neighbours 10 Zn at 2.50–3.00 Å, 2 Ni at 2.73 Å
Ni ×16 at 0.1749 0.4157 0.9655; neighbours 10 Zn at 2.50–2.73 Å, 2 Ni at 2.72 Å
Ni ×8 at 0.0000 0.7676 0.0307; neighbours 10 Zn at 2.51–2.72 Å, 2 Ni at 2.72 Å
Ni ×8 at 0.0000 0.2540 0.0922; neighbours 12 Zn at 2.51–2.69 Å
Ni ×16 at 0.6769 0.4173 0.1547; neighbours 11 Zn at 2.53–2.77 Å, 1 Ni at 2.73 Å
Volume 910.1 Å³ per formula unit, formation energy -327 kcal/mol

MgV4O5F7
Space group P1 (No. 1), 17 atoms in the conventional cell
Cell: a = 5.205 Å, b = 5.324 Å, c = 8.581 Å, α = 91.67 °, β = 104.73 °, γ = 118.06 °
Mg ×1 at 0.7555 0.8425 0.5937; neighbours 3 F at 1.97–2.07 Å, 2 O at 2.01 Å
V ×1 at 0.4758 0.7338 0.2344; neighbours 3 O at 1.69–1.95 Å, 3 F at 1.95–2.10 Å
V ×1 at 0.0094 0.5066 0.4952; neighbours 3 O at 1.89–2.05 Å, 3 F at 1.94–2.04 Å
V ×1 at 0.4952 0.2984 0.7468; neighbours 2 O at 1.64–1.83 Å, 4 F at 1.90–2.33 Å
V ×1 at 0.0045 0.0241 0.0135; neighbours 2 O at 1.64–1.90 Å, 4 F at 1.91–2.04 Å
O ×1 at 0.6757 0.8911 0.1045; neighbours 2 V at 1.69–1.90 Å
O ×1 at 0.3520 0.6342 0.4168; neighbours 2 V at 1.84–1.90 Å, 1 Mg at 2.01 Å
O ×1 at 0.1729 0.3683 0.0896; neighbours 2 V at 1.64–1.95 Å
O ×1 at 0.2639 0.4299 0.6925; neighbours 2 V at 1.64–2.05 Å
O ×1 at 0.7412 0.4596 0.6178; neighbours 2 V at 1.83–1.89 Å, 1 Mg at 2.02 Å
F ×1 at 0.1856 0.9320 0.5882; neighbours 2 V at 2.01–2.04 Å, 1 Mg at 2.07 Å
F ×1 at 0.2287 0.9216 0.1879; neighbours 2 V at 1.91–1.95 Å
F ×1 at 0.7462 0.5621 0.3105; neighbours 2 V at 1.94–2.01 Å
F ×1 at 0.8059 0.5951 0.9230; neighbours 2 V at 1.90–2.04 Å
F ×1 at 0.2942 0.0598 0.8965; neighbours 2 V at 1.96–1.97 Å
F ×1 at 0.7449 0.0282 0.7925; neighbours 1 Mg at 1.97 Å, 2 V at 2.04–2.33 Å
F ×1 at 0.8109 0.0877 0.4181; neighbours 2 V at 1.97–2.10 Å, 1 Mg at 2.01 Å
Volume 199.8 Å³ per formula unit, formation energy -1114 kcal/mol